Crystal structures (calculated, ±0.03 eV per atom)

### Rb4FeO4
Space group P-1 (No. 2), 18 atoms in the conventional cell
Cell: a = 6.455 Å, b = 6.587 Å, c = 9.599 Å, α = 72.02 °, β = 80.70 °, γ = 72.97 °
Rb ×2 at 0.2942 0.8190 0.0143; neighbours 6 O at 2.75–3.18 Å
Rb ×2 at 0.2509 0.5839 0.4081; neighbours 4 O at 2.72–2.77 Å
Rb ×2 at 0.2182 0.4252 0.8486; neighbours 6 O at 2.83–3.67 Å
Rb ×2 at 0.2400 0.9556 0.6297; neighbours 6 O at 2.81–3.63 Å
Fe ×2 at 0.2517 0.1833 0.2406; neighbours 4 O at 1.80 Å
O ×2 at 0.0679 0.1694 0.1231; neighbours 1 Fe at 1.80 Å, 5 Rb at 2.75–2.91 Å
O ×2 at 0.0576 0.2853 0.3778; neighbours 1 Fe at 1.81 Å, 5 Rb at 2.72–2.87 Å
O ×2 at 0.4226 0.3703 0.1972; neighbours 1 Fe at 1.80 Å, 6 Rb at 2.73–3.67 Å
O ×2 at 0.5484 0.0810 0.7378; neighbours 1 Fe at 1.81 Å, 6 Rb at 2.77–3.63 Å
Volume 185.0 Å³ per formula unit, formation energy -13.91 eV per formula unit

---

### Rb3FeO3
Space group Cmce (No. 64), 56 atoms in the conventional cell
Cell: a = 11.820 Å, b = 6.542 Å, c = 14.120 Å
Rb ×8 at 0.7500 0.4644 0.2500; neighbours 6 O at 2.88–3.01 Å
Rb ×8 at 0.7176 0.5000 0.5000; neighbours 4 O at 2.69–2.72 Å
Rb ×8 at 0.0000 0.6906 0.5788; neighbours 6 O at 2.85–3.06 Å
Fe ×8 at 0.0000 0.7423 0.3214; neighbours 4 O at 1.85–1.97 Å
O ×16 at 0.8700 0.6962 0.3914; neighbours 1 Fe at 1.85 Å, 6 Rb at 2.69–3.06 Å
O ×8 at 0.5000 0.4824 0.7286; neighbours 2 Fe at 1.93–1.97 Å, 4 Rb at 2.85–3.04 Å
Volume 136.5 Å³ per formula unit, formation energy -11.14 eV per formula unit

---

### RbFe3O5
Space group Pnma (No. 62), 36 atoms in the conventional cell
Cell: a = 9.411 Å, b = 3.041 Å, c = 15.209 Å
Rb ×4 at 0.9629 0.7500 0.8793; neighbours 8 O at 2.79–3.15 Å
Fe ×4 at 0.9003 0.7500 0.3350; neighbours 6 O at 1.91–2.34 Å
Fe ×4 at 0.8529 0.2500 0.5095; neighbours 6 O at 1.92–2.17 Å
Fe ×4 at 0.8100 0.7500 0.6796; neighbours 6 O at 1.92–2.20 Å
O ×4 at 0.9748 0.7500 0.5773; neighbours 6 Fe at 2.09–2.34 Å
O ×4 at 0.9242 0.2500 0.7274; neighbours 3 Fe at 1.91–2.00 Å, 2 Rb at 2.79 Å
O ×4 at 0.8189 0.2500 0.2776; neighbours 3 Fe at 1.91 Å, 2 Rb at 3.07–3.15 Å
O ×4 at 0.7799 0.7500 0.4414; neighbours 3 Fe at 1.96 Å, 2 Rb at 2.90 Å
O ×4 at 0.7757 0.7500 0.1072; neighbours 3 Fe at 1.92–2.04 Å, 2 Rb at 2.90 Å
Volume 108.8 Å³ per formula unit, formation energy -15.61 eV per formula unit

---

### RbFeO2
Space group Pbca (No. 61), 64 atoms in the conventional cell
Cell: a = 5.676 Å, b = 11.408 Å, c = 16.331 Å
Rb ×8 at 0.3044 0.2383 0.8146; neighbours 9 O at 2.91–3.73 Å
Rb ×8 at 0.2457 0.5142 0.4374; neighbours 8 O at 2.80–3.57 Å
Fe ×8 at 0.2119 0.7386 0.5636; neighbours 4 O at 1.86 Å
Fe ×8 at 0.7574 0.4939 0.8115; neighbours 4 O at 1.86 Å
O ×8 at 0.8097 0.1585 0.3483; neighbours 2 Fe at 1.86 Å, 4 Rb at 2.91–3.35 Å
O ×8 at 0.0533 0.0208 0.7798; neighbours 2 Fe at 1.86 Å, 4 Rb at 2.82–3.37 Å
O ×8 at 0.8304 0.9033 0.3965; neighbours 2 Fe at 1.86 Å, 4 Rb at 2.80–3.57 Å
O ×8 at 0.9159 0.7098 0.5183; neighbours 2 Fe at 1.86 Å, 5 Rb at 2.81–3.73 Å
Volume 66.1 Å³ per formula unit, formation energy -7.17 eV per formula unit

---

### RbFeO2
Space group Pna2_1 (No. 33), 16 atoms in the conventional cell
Cell: a = 5.765 Å, b = 8.180 Å, c = 5.732 Å
Rb ×4 at 0.4722 0.8773 0.9837; neighbours 8 O at 2.83–3.70 Å
Fe ×4 at 0.4621 0.3751 0.9993; neighbours 4 O at 1.86 Å
O ×4 at 0.4881 0.4445 0.3082; neighbours 2 Fe at 1.86 Å, 4 Rb at 2.83–3.66 Å
O ×4 at 0.3392 0.8005 0.4486; neighbours 2 Fe at 1.86 Å, 4 Rb at 2.84–3.70 Å
Volume 67.6 Å³ per formula unit, formation energy -7.14 eV per formula unit

---

### Rb3FeO3
Space group C2/m (No. 12), 28 atoms in the conventional cell
Cell: a = 7.421 Å, b = 11.407 Å, c = 6.714 Å, β = 103.54 °
Rb ×4 at 0.5000 0.2368 0.0000; neighbours 6 O at 2.85–3.31 Å
Rb ×4 at 0.5000 0.3121 0.5000; neighbours 6 O at 2.83–3.11 Å
Rb ×4 at 0.6267 0.0000 0.3463; neighbours 5 O at 2.68–2.96 Å
Fe ×4 at 0.8349 0.0000 0.8556; neighbours 4 O at 1.85–1.95 Å
O ×4 at 0.9050 0.0000 0.1548; neighbours 2 Fe at 1.95 Å, 5 Rb at 2.68–3.31 Å
O ×8 at 0.2864 0.8669 0.2642; neighbours 1 Fe at 1.85 Å, 6 Rb at 2.83–3.00 Å
Volume 138.1 Å³ per formula unit, formation energy -11.32 eV per formula unit